# Relaxed crystal structures (computed, ±5 kJ/mol per atom)

Na2CoP2O7
Space group Pna2_1 (No. 33), 96 atoms in the conventional cell
Cell: a = 15.325 Å, b = 10.201 Å, c = 7.668 Å
Na ×4 at 0.8064 0.7327 0.6542; neighbours 6 O at 2.37–2.72 Å
Na ×4 at 0.4463 0.7478 0.3722; neighbours 8 O at 2.40–2.92 Å
Na ×4 at 0.7254 0.7240 0.2210; neighbours 7 O at 2.32–3.04 Å
Na ×4 at 0.5135 0.7551 0.8442; neighbours 7 O at 2.29–2.97 Å
Co ×4 at 0.6338 0.4954 0.5044; neighbours 4 O at 1.96 Å
Co ×4 at 0.6187 0.9918 0.5451; neighbours 4 O at 1.96 Å
P ×4 at 0.6880 0.9385 0.8891; neighbours 4 O at 1.50–1.62 Å
P ×4 at 0.5636 0.9483 0.1812; neighbours 4 O at 1.49–1.62 Å
P ×4 at 0.5521 0.5293 0.1383; neighbours 4 O at 1.50–1.62 Å
P ×4 at 0.6964 0.5170 0.8843; neighbours 4 O at 1.50–1.62 Å
O ×4 at 0.6440 0.8890 0.0692; neighbours 2 P at 1.62 Å, 2 Na at 2.40–2.97 Å
O ×4 at 0.6351 0.8731 0.7451; neighbours 1 P at 1.52 Å, 1 Co at 1.97 Å, 1 Na at 2.35 Å
O ×4 at 0.7788 0.8779 0.8992; neighbours 1 P at 1.52 Å, 1 Co at 1.97 Å, 2 Na at 2.43–3.04 Å
O ×4 at 0.6857 0.0853 0.8814; neighbours 1 P at 1.50 Å, 3 Na at 2.32–2.64 Å
O ×4 at 0.5704 0.0943 0.1879; neighbours 1 P at 1.49 Å, 3 Na at 2.33–2.92 Å
O ×4 at 0.5759 0.8801 0.3561; neighbours 1 P at 1.52 Å, 1 Co at 1.96 Å, 2 Na at 2.40–2.98 Å
O ×4 at 0.4820 0.8942 0.0925; neighbours 1 P at 1.53 Å, 1 Co at 1.97 Å, 2 Na at 2.42–2.67 Å
O ×4 at 0.6071 0.5744 0.9682; neighbours 2 P at 1.62 Å, 1 Na at 2.52 Å
O ×4 at 0.4653 0.5990 0.1072; neighbours 1 P at 1.53 Å, 1 Co at 1.96 Å, 2 Na at 2.55–2.67 Å
O ×4 at 0.5469 0.3828 0.1420; neighbours 1 P at 1.50 Å, 3 Na at 2.29–2.72 Å
O ×4 at 0.5982 0.5917 0.2938; neighbours 1 P at 1.52 Å, 1 Co at 1.97 Å, 2 Na at 2.44–2.88 Å
O ×4 at 0.6955 0.5754 0.7019; neighbours 1 P at 1.52 Å, 1 Co at 1.96 Å, 1 Na at 2.37 Å
O ×4 at 0.7692 0.5777 0.9930; neighbours 1 P at 1.52 Å, 1 Co at 1.97 Å, 1 Na at 2.39 Å
O ×4 at 0.6940 0.3701 0.8905; neighbours 1 P at 1.50 Å, 3 Na at 2.33–2.47 Å
Volume 149.8 Å³ per formula unit, formation energy -2753 kJ/mol

---

Cs2KCoC6N6
Space group P2_1/c (No. 14), 32 atoms in the conventional cell
Cell: a = 7.547 Å, b = 8.082 Å, c = 13.186 Å, β = 124.20 °
Cs ×4 at 0.2234 0.9253 0.2490; neighbours 8 N at 3.17–4.01 Å
K ×2 at 0.0000 0.5000 0.0000; neighbours 6 N at 2.76–2.81 Å
Co ×2 at 0.5000 0.0000 0.0000; neighbours 6 C at 1.88 Å
C ×4 at 0.7372 0.3736 0.5334; neighbours 1 N at 1.17 Å, 1 Co at 1.89 Å
C ×4 at 0.5878 0.4765 0.6640; neighbours 1 N at 1.17 Å, 1 Co at 1.88 Å
C ×4 at 0.6651 0.8050 0.0420; neighbours 1 N at 1.17 Å, 1 Co at 1.89 Å
N ×4 at 0.8862 0.2036 0.0567; neighbours 1 C at 1.17 Å, 1 K at 2.79 Å, 3 Cs at 3.27–3.78 Å
N ×4 at 0.7694 0.6858 0.0689; neighbours 1 C at 1.17 Å, 1 K at 2.81 Å, 3 Cs at 3.17–4.01 Å
N ×4 at 0.3594 0.5425 0.2350; neighbours 1 C at 1.17 Å, 1 K at 2.76 Å, 2 Cs at 3.18–3.30 Å
Volume 332.6 Å³ per formula unit, formation energy -373 kJ/mol